# Nb4Ni4Si7 polymorphs (computed, from a machine-learned potential, ±7 meV/atom)

1) P-1, 214.4 Å³ per formula unit, energy above the lowest 301 meV/atom
   Nb: 7 Si at 2.52–3.27 Å, 2 to 4 Ni at 2.57–3.23 Å, 3 to 4 Nb at 2.85–3.84 Å
   Si: 0 to 6 Ni at 2.24–2.64 Å, 2 to 6 Nb at 2.52–3.27 Å, 0 to 2 Si at 2.55–2.61 Å
   Ni: 4 to 6 Si at 2.24–2.64 Å, 3 Ni at 2.52–3.10 Å, 3 to 4 Nb at 2.57–3.23 Å

2) I4/mmm, 196.5 Å³ per formula unit, energy above the lowest 0 meV/atom
   Nb: 7 Si at 2.59–2.81 Å, 4 Ni at 3.01 Å, 6 Nb at 3.09–3.39 Å
   Si: 0 to 2 Si at 2.34–2.49 Å, 0 to 4 Ni at 2.33–2.37 Å, 1 to 8 Nb at 2.59–2.81 Å
   Ni: 6 Si at 2.33–2.37 Å, 2 Ni at 2.49 Å, 4 Nb at 3.01 Å